## Crystal structures (calculated, ±5 kJ/mol per atom)

### Se
Space group P2_1/c (No. 14), 32 atoms in the conventional cell
Cell: a = 9.047 Å, b = 8.930 Å, c = 14.507 Å, β = 128.17 °
Se ×4; neighbours 2 Se at 2.34 Å
Se ×4; neighbours 2 Se at 2.34 Å
Se ×4; neighbours 2 Se at 2.34 Å
Se ×4; neighbours 2 Se at 2.34–2.35 Å
Se ×4; neighbours 2 Se at 2.33 Å
Se ×4; neighbours 2 Se at 2.33–2.35 Å
Se ×4; neighbours 2 Se at 2.34 Å
Se ×4; neighbours 2 Se at 2.34 Å
Volume 28.8 Å³ per formula unit, formation energy 2 kJ/mol

### Hf2Cu2In
Space group P4_2/mnm (No. 136), 20 atoms in the conventional cell
Cell: a = 7.124 Å, c = 6.779 Å
Hf ×4; neighbours 6 Cu at 2.66–2.80 Å, 7 Hf at 3.05–4.00 Å, 4 In at 3.19 Å
Hf ×4; neighbours 6 Cu at 2.69–2.73 Å, 4 In at 3.09 Å, 7 Hf at 3.41–4.00 Å
In ×4; neighbours 4 Cu at 2.84 Å, 8 Hf at 3.09–3.19 Å, 2 In at 3.39 Å
Cu ×8; neighbours 2 Cu at 2.50–2.80 Å, 6 Hf at 2.66–2.80 Å, 2 In at 2.84 Å
Volume 86.0 Å³ per formula unit, formation energy -138 kJ/mol


## Crystal structures (±1.2 kcal/mol per atom)

YBr3
Space group C2/m (No. 12), 16 atoms in the conventional cell
Cell: a = 7.068 Å, b = 12.213 Å, c = 6.764 Å, β = 110.15 °
Y ×4 at 0.5000 0.6664 0.5000; neighbours 6 Br at 2.78 Å
Br ×8 at 0.2430 0.8246 0.2523; neighbours 2 Y at 2.78 Å
Br ×4 at 0.2277 0.0000 0.7533; neighbours 2 Y at 2.78 Å
Volume 137.0 Å³ per formula unit, formation energy -199 kcal/mol

---

CoAlW2O8
Space group P2/c (No. 13), 24 atoms in the conventional cell
Cell: a = 4.927 Å, b = 5.537 Å, c = 10.207 Å, β = 118.47 °
Al ×2 at 0.5000 0.6649 0.7500; neighbours 6 O at 1.88–1.95 Å
Co ×2 at 0.0000 0.3513 0.7500; neighbours 6 O at 2.00–2.10 Å
W ×4 at 0.2574 0.1745 0.5027; neighbours 6 O at 1.82–2.09 Å
O ×4 at 0.7571 0.3989 0.8702; neighbours 1 W at 1.82 Å, 1 Al at 1.95 Å, 1 Co at 2.10 Å
O ×4 at 0.3139 0.8843 0.3864; neighbours 2 W at 1.89–2.09 Å, 1 Co at 2.00 Å
O ×4 at 0.2881 0.6377 0.8615; neighbours 1 W at 1.84 Å, 1 Al at 1.88 Å, 1 Co at 2.07 Å
O ×4 at 0.8049 0.8851 0.8860; neighbours 1 Al at 1.92 Å, 2 W at 1.99–2.07 Å
Volume 122.4 Å³ per formula unit, formation energy -627 kcal/mol

---

FeRhAs
Space group Amm2 (No. 38), 6 atoms in the conventional cell
Cell: a = 2.812 Å, b = 4.270 Å, c = 6.969 Å
Fe ×2 at 0.5000 0.5000 0.1733; neighbours 6 As at 2.63–2.85 Å, 6 Rh at 2.75–2.79 Å, 2 Fe at 2.81 Å
As ×2 at 0.0000 0.5000 0.4924; neighbours 3 Rh at 2.38–2.40 Å, 6 Fe at 2.63–2.85 Å, 2 As at 2.81 Å
Rh ×2 at 0.0000 0.5000 0.8343; neighbours 3 As at 2.38–2.40 Å, 6 Fe at 2.75–2.79 Å, 2 Rh at 2.81 Å
Volume 41.8 Å³ per formula unit, formation energy -8 kcal/mol

---

BeI2
Space group I4_1/acd (No. 142), 96 atoms in the conventional cell, origin choice 2
Cell: a = 12.050 Å, c = 21.348 Å
Be ×32 at 0.9034 0.8744 0.6880; neighbours 4 I at 2.39–2.42 Å
I ×32 at 0.0264 0.9815 0.6243; neighbours 2 Be at 2.39–2.41 Å
I ×16 at 0.0000 0.7500 0.7568; neighbours 2 Be at 2.40 Å
I ×16 at 0.7918 0.0000 0.7500; neighbours 2 Be at 2.42 Å
Volume 96.9 Å³ per formula unit, formation energy -50 kcal/mol
Same arrangement of atoms: GeS2, BeCl2

---

ReB3
Space group Cm (No. 8), 16 atoms in the conventional cell
Cell: a = 7.564 Å, b = 2.904 Å, c = 7.205 Å, β = 116.95 °
Re ×2 at 0.6608 0.0000 0.7866; neighbours 11 B at 2.16–2.68 Å, 3 Re at 2.88–2.90 Å
Re ×2 at 0.3458 0.0000 0.3662; neighbours 10 B at 2.21–2.30 Å, 3 Re at 2.88–2.90 Å
B ×2 at 0.5985 0.5000 0.4498; neighbours 3 B at 1.77–1.95 Å, 5 Re at 2.21–2.68 Å
B ×2 at 0.4515 0.5000 0.8002; neighbours 2 B at 1.73 Å, 3 Re at 2.16–2.18 Å
B ×2 at 0.8292 0.5000 0.6768; neighbours 3 B at 1.73–1.77 Å, 4 Re at 2.26–2.30 Å
B ×2 at 0.2003 0.5000 0.1064; neighbours 3 B at 1.72–1.90 Å, 3 Re at 2.18–2.23 Å
B ×2 at 0.5820 0.0000 0.2614; neighbours 4 B at 1.72–1.95 Å, 3 Re at 2.23–2.30 Å
B ×2 at 0.3320 0.0000 0.0525; neighbours 3 B at 1.81–1.90 Å, 3 Re at 2.22–2.28 Å
Volume 35.3 Å³ per formula unit, formation energy -1 kcal/mol

---

BaSi2O9
Space group P2_1/c (No. 14), 48 atoms in the conventional cell
Cell: a = 9.118 Å, b = 4.862 Å, c = 16.227 Å, β = 113.75 °
Ba ×4 at 0.2092 0.2216 0.0147; neighbours 10 O at 2.65–3.35 Å
Si ×4 at 0.3852 0.2803 0.3236; neighbours 5 O at 1.63–1.76 Å
Si ×4 at 0.3006 0.7231 0.6997; neighbours 4 O at 1.60–1.66 Å
O ×4 at 0.3378 0.9670 0.2863; neighbours 2 Si at 1.60–1.63 Å
O ×4 at 0.3051 0.0441 0.7242; neighbours 2 Si at 1.61–1.71 Å, 1 Ba at 3.35 Å
O ×4 at 0.2870 0.4370 0.3774; neighbours 1 O at 1.56 Å, 1 Si at 1.67 Å, 1 Ba at 2.71 Å
O ×4 at 0.1234 0.6228 0.6248; neighbours 1 O at 1.50 Å, 1 Si at 1.66 Å, 2 Ba at 2.78–3.00 Å
O ×4 at 0.5764 0.3457 0.3472; neighbours 2 Si at 1.62–1.66 Å, 1 Ba at 2.94 Å
O ×4 at 0.9342 0.1214 0.6375; neighbours 1 O at 1.20 Å, 1 Ba at 3.00 Å
O ×4 at 0.1080 0.7284 0.0409; neighbours 1 O at 1.50 Å, 3 Ba at 2.66–2.72 Å
O ×4 at 0.4113 0.2806 0.9356; neighbours 1 O at 1.56 Å, 1 Si at 1.76 Å, 1 Ba at 2.65 Å
O ×4 at 0.9750 0.2275 0.7102; neighbours 1 O at 1.20 Å
Volume 164.6 Å³ per formula unit, formation energy -555 kcal/mol

---

PbDy2S4
Space group I-42d (No. 122), 28 atoms in the conventional cell
Cell: a = 8.467 Å, c = 8.372 Å
Dy ×8 at 0.7500 0.8629 0.3750; neighbours 8 S at 2.73–3.06 Å
Pb ×4 at 0.5000 0.5000 0.5000; neighbours 8 S at 2.89–3.08 Å
S ×16 at 0.6732 0.5736 0.1848; neighbours 4 Dy at 2.73–3.06 Å, 2 Pb at 2.89–3.08 Å
Volume 150.1 Å³ per formula unit, formation energy -292 kcal/mol
Same arrangement of atoms: Cs2BaBr4, Cs2BaCl4, PbPr2Se4, Pr2USe4

---

Tm3Al2
Space group P4_2/mnm (No. 136), 20 atoms in the conventional cell
Cell: a = 8.080 Å, c = 7.436 Å
Tm ×4 at 0.5000 0.0000 0.2500; neighbours 4 Al at 3.25 Å, 10 Tm at 3.45–3.72 Å
Tm ×4 at 0.8479 0.8479 0.0000; neighbours 6 Al at 3.00–3.15 Å, 11 Tm at 3.48–4.60 Å
Tm ×4 at 0.7025 0.2975 0.0000; neighbours 6 Al at 3.03–3.06 Å, 11 Tm at 3.45–4.63 Å
Al ×8 at 0.6194 0.6194 0.1981; neighbours 2 Al at 2.73–2.95 Å, 8 Tm at 3.00–3.25 Å
Volume 121.4 Å³ per formula unit, formation energy -45 kcal/mol
Same arrangement of atoms: Tb3Al2, Zr3Al2, Hf3Al2, Er3Al2